Lowest-energy products of mixtures of solids, 0 K (computed)

TlCl + TaCl5 → TlTaCl6   -41 ± 6 kJ/mol
Pr2O3 + Cs2O: no products of lower energy found
5 HgSe + 3 Np → 5 Hg + Np3Se5   -1082 ± 50 kJ/mol
EuBr2 + SmBr3: no products of lower energy found
PBr3 + SmBr3: no products of lower energy found
PBr5 + SnBr2 → PBr3 + SnBr4   -96 ± 6 kJ/mol

BaSe + La2Se3 = BaLa2Se4   -15 ± 20 kJ/mol
23 PtS2 + 23 Ti = 14 PtS + 3 TiPt3 + 4 Ti5S8   -7403 ± 130 kJ/mol
SiCl4 + HoCl3: no products of lower energy found
3 PtCl2 + 2 Gd = 3 Pt + 2 GdCl3   -1634 ± 20 kJ/mol